Crystal structures (calculated, machine-learned potential, ±0.05 eV per atom)

### Sr6Te6O17
Space group C2/c (No. 15), 232 atoms in the conventional cell
Cell: a = 27.731 Å, b = 5.856 Å, c = 28.291 Å, β = 113.32 °
Sr ×4 at 0.7500 0.7500 0.0000; neighbours 6 O at 2.43–2.55 Å
Sr ×4 at 0.0000 0.7262 0.7500; neighbours 8 O at 2.52–2.86 Å
Sr ×8 at 0.5586 0.6891 0.5567; neighbours 6 O at 2.40–2.79 Å
Sr ×8 at 0.7021 0.7455 0.5770; neighbours 8 O at 2.51–2.94 Å
Sr ×8 at 0.0731 0.2081 0.7012; neighbours 8 O at 2.40–3.37 Å
Sr ×8 at 0.1488 0.2786 0.1387; neighbours 10 O at 2.50–3.34 Å
Sr ×8 at 0.1669 0.2758 0.2919; neighbours 7 O at 2.40–2.90 Å
Te ×8 at 0.6980 0.7218 0.7086; neighbours 3 O at 1.87 Å
Te ×8 at 0.2769 0.2744 0.1383; neighbours 3 O at 1.85–1.87 Å
Te ×8 at 0.0142 0.3318 0.1114; neighbours 2 O at 1.90–1.94 Å
Te ×8 at 0.8454 0.7504 0.5737; neighbours 3 O at 1.84–1.87 Å
Te ×8 at 0.1028 0.2507 0.0011; neighbours 3 O at 1.86 Å
Te ×8 at 0.9184 0.8149 0.1718; neighbours 3 O at 1.84–1.87 Å
O ×8 at 0.6540 0.7717 0.6394; neighbours 1 Te at 1.88 Å, 5 Sr at 2.60–3.37 Å
O ×8 at 0.6602 0.9354 0.7292; neighbours 1 Te at 1.87 Å, 3 Sr at 2.40–2.97 Å
O ×8 at 0.6630 0.4613 0.7163; neighbours 1 Te at 1.87 Å, 3 Sr at 2.50–2.77 Å
O ×8 at 0.2257 0.3231 0.0732; neighbours 1 Te at 1.85 Å, 3 Sr at 2.45–3.34 Å
O ×8 at 0.2449 0.0228 0.1550; neighbours 1 Te at 1.87 Å, 3 Sr at 2.58–2.93 Å
O ×8 at 0.2528 0.4894 0.1720; neighbours 1 Te at 1.86 Å, 3 Sr at 2.65–2.94 Å
O ×8 at 0.0279 0.4154 0.1805; neighbours 1 Te at 1.90 Å, 2 Sr at 2.49–2.52 Å
O ×8 at 0.0624 0.0776 0.1248; neighbours 1 Te at 1.94 Å, 3 Sr at 2.45–2.65 Å
O ×8 at 0.8045 0.8076 0.6115; neighbours 1 Te at 1.87 Å, 2 Sr at 2.57–2.64 Å
O ×8 at 0.8062 0.8930 0.5116; neighbours 1 Te at 1.86 Å, 2 Sr at 2.55 Å
O ×8 at 0.8281 0.4488 0.5577; neighbours 1 Te at 1.84 Å, 1 Sr at 2.43 Å
O ×8 at 0.0345 0.1867 0.9935; neighbours 1 Te at 1.86 Å, 2 Sr at 2.40–2.75 Å
O ×8 at 0.1315 0.0525 0.0566; neighbours 1 Te at 1.86 Å, 3 Sr at 2.47–2.55 Å
O ×8 at 0.1146 0.5181 0.0395; neighbours 1 Te at 1.86 Å, 3 Sr at 2.49–2.94 Å
O ×8 at 0.9865 0.9115 0.1903; neighbours 1 Te at 1.84 Å, 2 Sr at 2.40–2.64 Å
O ×8 at 0.9205 0.5530 0.2099; neighbours 1 Te at 1.86 Å, 3 Sr at 2.61–2.90 Å
O ×8 at 0.9044 0.0169 0.2161; neighbours 1 Te at 1.87 Å, 3 Sr at 2.43–2.86 Å
Volume 527.4 Å³ per formula unit, formation energy -62.28 eV per formula unit

### LiCu2F6
Space group C2/c (No. 15), 36 atoms in the conventional cell
Cell: a = 5.193 Å, b = 8.493 Å, c = 8.707 Å, β = 90.99 °
Li ×4 at 0.5000 0.5000 0.5000; neighbours 6 F at 1.96–2.18 Å
Cu ×4 at 0.5000 0.8379 0.2500; neighbours 6 F at 1.92–2.18 Å
Cu ×4 at 0.5000 0.8244 0.7500; neighbours 6 F at 1.85–1.90 Å
F ×8 at 0.8117 0.1774 0.1406; neighbours 2 Cu at 1.89–1.92 Å, 1 Li at 2.18 Å
F ×8 at 0.3586 0.6702 0.6245; neighbours 2 Cu at 1.85–2.18 Å, 1 Li at 1.96 Å
F ×8 at 0.3537 0.0083 0.1322; neighbours 2 Cu at 1.90–1.92 Å, 1 Li at 2.15 Å
Volume 96.0 Å³ per formula unit, formation energy -17.54 eV per formula unit

### KNd3
Space group I4/mmm (No. 139), 8 atoms in the conventional cell
Cell: a = 5.254 Å, c = 10.863 Å
K ×2 at 0.5000 0.5000 0.5000; neighbours 12 Nd at 3.72–3.78 Å
Nd ×4 at 0.5000 0.0000 0.7500; neighbours 8 Nd at 3.72–3.78 Å, 4 K at 3.78 Å
Nd ×2 at 0.5000 0.5000 0.0000; neighbours 4 K at 3.72 Å, 8 Nd at 3.78 Å
Volume 150.0 Å³ per formula unit, formation energy 2.08 eV per formula unit
Same arrangement of atoms: SrTb3, Sm3Dy, LiAg3, TmPu3

### Co2Fe3WP6O24
Space group R3 (No. 146), 108 atoms in the conventional cell
Cell: a = 8.547 Å, c = 20.469 Å
Fe ×3 at 0.6667 0.3333 0.6898; neighbours 6 O at 1.92–2.07 Å
Fe ×3 at 0.6667 0.3333 0.4782; neighbours 6 O at 1.90–2.06 Å
Fe ×3 at 0.6667 0.3333 0.9769; neighbours 6 O at 1.91–2.04 Å
Co ×3 at 0.6667 0.3333 0.3364; neighbours 6 O at 2.11–2.22 Å
Co ×3 at 0.6667 0.3333 0.8343; neighbours 6 O at 2.13 Å
P ×9 at 0.9987 0.2983 0.7480; neighbours 4 O at 1.49–1.58 Å
P ×9 at 0.6238 0.9614 0.9164; neighbours 4 O at 1.50–1.59 Å
W ×3 at 0.6667 0.3333 0.1899; neighbours 6 O at 1.89–2.00 Å
O ×9 at 0.8671 0.3439 0.0227; neighbours 1 P at 1.49 Å, 1 Fe at 1.91 Å
O ×9 at 0.1673 0.4846 0.7422; neighbours 1 P at 1.53 Å, 1 Fe at 2.06 Å, 1 Co at 2.11 Å
O ×9 at 0.6763 0.5302 0.1441; neighbours 1 P at 1.58 Å, 1 W at 1.89 Å
O ×9 at 0.8306 0.3133 0.7600; neighbours 1 P at 1.52 Å, 1 Fe at 2.07 Å, 1 Co at 2.13 Å
O ×9 at 0.5350 0.8576 0.8553; neighbours 1 P at 1.50 Å, 1 Fe at 1.90 Å
O ×9 at 0.8211 0.9878 0.9222; neighbours 1 P at 1.59 Å, 1 W at 2.00 Å, 1 Co at 2.22 Å
O ×9 at 0.6500 0.1511 0.9089; neighbours 1 P at 1.53 Å, 1 Fe at 2.04 Å, 1 Co at 2.13 Å
O ×9 at 0.6655 0.1349 0.6449; neighbours 1 P at 1.50 Å, 1 Fe at 1.92 Å
Volume 431.7 Å³ per formula unit, formation energy -78.86 eV per formula unit
Same arrangement of atoms: NiMn2V3P6O24, Co2Fe3SbP6O24, Mn2Ti3NbP6O24, Ni2CrFe3P6O24